# LiMnH2P2O8 polymorphs (computed, from a machine-learned potential, ±9 kJ/mol)

a) Cc, 142.1 Å³ per formula unit, relative energy 15.9 kJ/mol; a = 10.027 Å, b = 15.745 Å, c = 8.524 Å, β = 122.4 °
   Li: 5 O at 1.94–2.24 Å
   Mn: 6 O at 1.89–2.23 Å
   P: 4 O at 1.50–1.60 Å
   H: 1 O at 0.98 Å
   O: 1 P at 1.50–1.60 Å, 0 to 1 Li at 1.94–2.24 Å, 0 to 1 Mn at 1.89–2.23 Å, 0 to 1 H at 0.98 Å
b) P2_1/c, 144.6 Å³ per formula unit, relative energy 64.2 kJ/mol; a = 5.056 Å, b = 8.141 Å, c = 14.394 Å, β = 102.5 °
   Li: 4 O at 2.00–2.29 Å
   Mn: 6 O at 1.85–2.53 Å
   P: 4 O at 1.52–1.59 Å
   H: 1 O at 0.98 Å
   O: 1 P at 1.52–1.59 Å, 0 to 1 Li at 2.00–2.29 Å, 0 to 1 Mn at 1.85–2.53 Å, 0 to 1 H at 0.98 Å
c) P2_12_12, 137.8 Å³ per formula unit, relative energy 0.0 kJ/mol; a = 6.862 Å, b = 7.679 Å, c = 5.229 Å
   Li: 6 O at 1.99–2.46 Å
   Mn: 6 O at 1.90–2.21 Å
   P: 4 O at 1.52–1.57 Å
   H: 1 O at 1.00 Å
   O: 0 to 1 H at 1.00 Å, 1 P at 1.52–1.57 Å, 0 to 1 Li at 1.99–2.46 Å, 0 to 1 Mn at 1.90–2.21 Å


# LiMnH2PO5 polymorphs (±7 meV/atom)

1) Pca2_1, 105.1 Å³ per formula unit, relative energy 0 meV/atom
   Li: 4 O at 1.89–1.97 Å
   Mn: 5 O at 2.05–2.63 Å
   P: 4 O at 1.53–1.55 Å
   H: 1 O at 0.97 Å
   O: 0 to 2 H at 0.97 Å, 0 to 1 Li at 1.89–1.97 Å, 1 Mn at 2.05–2.63 Å, 0 to 1 P at 1.53–1.55 Å

2) P1, 114.6 Å³ per formula unit, relative energy 20 meV/atom
   Li: 3 O at 1.83–1.93 Å
   Mn: 6 O at 2.08–2.30 Å
   P: 4 O at 1.51–1.56 Å
   H: 1 O at 0.97 Å
   O: 0 to 1 P at 1.51–1.56 Å, 0 to 2 Li at 1.83–1.93 Å, 0 to 2 Mn at 2.08–2.30 Å, 0 to 2 H at 0.97 Å

3) Pna2_1, 107.5 Å³ per formula unit, relative energy 38 meV/atom
   Li: 4 O at 1.91–1.96 Å
   Mn: 4 O at 2.01–2.10 Å
   P: 4 O at 1.52–1.55 Å
   H: 1 O at 0.97–0.99 Å
   O: 0 to 2 H at 0.97–0.99 Å, 0 to 1 Mn at 2.01–2.10 Å, 0 to 1 P at 1.52–1.55 Å, 0 to 1 Li at 1.91–1.96 Å

4) P1, 110.6 Å³ per formula unit, relative energy 48 meV/atom
   Li: 3 O at 1.90–1.98 Å
   Mn: 5 O at 2.07–2.27 Å
   P: 4 O at 1.52–1.56 Å
   H: 1 O at 0.98 Å
   O: 0 to 1 P at 1.52–1.56 Å, 0 to 2 Li at 1.90–1.98 Å, 0 to 2 Mn at 2.07–2.27 Å, 0 to 2 H at 0.98 Å

5) Pca2_1, 105.8 Å³ per formula unit, relative energy 25 meV/atom
   Li: 4 O at 1.93–2.02 Å
   Mn: 4 O at 2.03–2.09 Å
   P: 4 O at 1.53 Å
   H: 1 O at 0.97–0.99 Å
   O: 0 to 2 H at 0.97–0.99 Å, 0 to 1 Mn at 2.03–2.09 Å, 0 to 1 P at 1.53 Å, 0 to 1 Li at 1.93–2.02 Å

6) Pna2_1, 111.4 Å³ per formula unit, relative energy 22 meV/atom
   Li: 4 O at 1.91–2.00 Å
   Mn: 4 O at 2.01–2.06 Å
   P: 4 O at 1.53 Å
   H: 1 O at 0.97 Å
   O: 0 to 2 H at 0.97 Å, 0 to 1 Li at 1.91–2.00 Å, 0 to 1 P at 1.53 Å, 0 to 1 Mn at 2.01–2.06 Å